Relaxed crystal structure (calculated, ±0.7 kcal/mol per atom)

Ba2CuSeO2
Space group P4/mmm (No. 123), 6 atoms in the conventional cell
Cell: a = 4.010 Å, c = 7.344 Å
Ba ×2; neighbours 4 O at 2.71 Å, 4 Se at 3.38 Å
Cu ×1; neighbours 4 O at 2.01 Å
Se ×1; neighbours 8 Ba at 3.38 Å
O ×2; neighbours 2 Cu at 2.01 Å, 4 Ba at 2.71 Å
Volume 118.1 Å³ per formula unit, formation energy -288 kcal/mol

Relaxed crystal structures

### BaCuSe2O6
Space group Pmn2_1 (No. 31), 40 atoms in the conventional cell
Cell: a = 13.305 Å, b = 5.201 Å, c = 8.946 Å
Ba ×4 at 0.2986 0.5022 0.7511; neighbours 11 O at 2.76–3.19 Å
Cu ×4 at 0.6321 0.0442 0.0463; neighbours 5 O at 1.93–2.29 Å
Se ×2 at 0.0000 0.0256 0.2299; neighbours 3 O at 1.67–1.70 Å
Se ×4 at 0.8578 0.0068 0.9172; neighbours 3 O at 1.66–1.70 Å
Se ×2 at 0.5000 0.5842 0.1623; neighbours 3 O at 1.67–1.76 Å
O ×4 at 0.8268 0.7086 0.9661; neighbours 1 Se at 1.66 Å, 2 Ba at 2.76–2.80 Å
O ×4 at 0.2322 0.1888 0.0013; neighbours 1 Se at 1.70 Å, 1 Cu at 2.00 Å, 2 Ba at 2.78–2.91 Å
O ×4 at 0.8965 0.9557 0.3334; neighbours 1 Se at 1.70 Å, 1 Cu at 1.94 Å, 2 Ba at 2.81–3.19 Å
O ×2 at 0.0000 0.0938 0.6012; neighbours 1 Se at 1.76 Å, 2 Cu at 1.96 Å
O ×2 at 0.0000 0.3464 0.2243; neighbours 1 Se at 1.67 Å, 2 Ba at 2.80 Å
O ×4 at 0.8980 0.5247 0.5730; neighbours 1 Se at 1.67 Å, 1 Cu at 2.29 Å, 2 Ba at 3.06–3.17 Å
O ×4 at 0.6890 0.9711 0.2404; neighbours 1 Se at 1.70 Å, 1 Cu at 1.93 Å, 2 Ba at 2.86–3.10 Å
Volume 154.8 Å³ per formula unit, formation energy −356 kcal/mol

### BaCuSe4O12
Space group P1 (No. 1), 18 atoms in the conventional cell
Cell: a = 4.724 Å, b = 6.879 Å, c = 9.248 Å, α = 105.25 °, β = 99.99 °, γ = 99.66 °
Ba ×1 at 0.8966 0.5987 0.5313; neighbours 10 O at 2.66–3.44 Å
Cu ×1 at 0.9782 0.9501 0.9553; neighbours 5 O at 1.97–2.20 Å
Se ×1 at 0.6454 0.0908 0.6630; neighbours 4 O at 1.61–1.70 Å
Se ×1 at 0.5041 0.9659 0.1855; neighbours 3 O at 1.65–1.89 Å
Se ×1 at 0.5315 0.5322 0.8380; neighbours 3 O at 1.64–1.91 Å
Se ×1 at 0.3568 0.3978 0.1856; neighbours 4 O at 1.61–1.73 Å
O ×1 at 0.8652 0.9664 0.7432; neighbours 1 Se at 1.65 Å, 1 Cu at 1.98 Å, 1 Ba at 2.81 Å
O ×1 at 0.1208 0.2572 0.0272; neighbours 1 Se at 1.63 Å, 1 Cu at 2.00 Å
O ×1 at 0.1405 0.9316 0.1607; neighbours 1 Se at 1.66 Å, 1 Cu at 1.97 Å
O ×1 at 0.8891 0.6409 0.8625; neighbours 1 Se at 1.68 Å, 1 Cu at 2.01 Å, 1 Ba at 3.01 Å
O ×1 at 0.2260 0.4714 0.3354; neighbours 1 Se at 1.61 Å, 2 Ba at 2.66–3.21 Å
O ×1 at 0.3586 0.9221 0.5522; neighbours 1 Se at 1.61 Å, 1 Ba at 2.78 Å
O ×1 at 0.6020 0.2577 0.2429; neighbours 2 Se at 1.73–1.89 Å, 1 Ba at 2.98 Å
O ×1 at 0.5530 0.2506 0.8132; neighbours 2 Se at 1.70–1.91 Å
O ×1 at 0.8174 0.2245 0.5731; neighbours 1 Se at 1.61 Å, 1 Ba at 2.68 Å
O ×1 at 0.5363 0.9230 0.0052; neighbours 1 Se at 1.65 Å, 1 Cu at 2.20 Å
O ×1 at 0.4023 0.5289 0.6609; neighbours 1 Se at 1.64 Å, 2 Ba at 2.66–2.83 Å
O ×1 at 0.5764 0.5900 0.1647; neighbours 1 Se at 1.61 Å, 1 Ba at 3.44 Å
Volume 278.2 Å³ per formula unit, formation energy −476 kcal/mol

### BaCu2Si2O7
Space group Pnma (No. 62), 48 atoms in the conventional cell
Cell: a = 6.835 Å, b = 13.132 Å, c = 6.866 Å
Ba ×4 at 0.4866 0.7500 0.4545; neighbours 10 O at 2.70–3.31 Å
Cu ×8 at 0.2788 0.0041 0.7053; neighbours 4 O at 1.92–1.96 Å
Si ×8 at 0.4985 0.1341 0.0274; neighbours 4 O at 1.61–1.66 Å
O ×8 at 0.3186 0.0588 0.9654; neighbours 1 Si at 1.63 Å, 2 Cu at 1.94–1.96 Å, 1 Ba at 3.26 Å
O ×8 at 0.5596 0.1130 0.2503; neighbours 1 Si at 1.61 Å, 1 Cu at 1.92 Å, 1 Ba at 2.73 Å
O ×8 at 0.6741 0.1340 0.8696; neighbours 1 Si at 1.62 Å, 1 Cu at 1.92 Å, 2 Ba at 2.83–2.91 Å
O ×4 at 0.4038 0.2500 0.0150; neighbours 2 Si at 1.66 Å, 2 Ba at 2.70–3.31 Å
Volume 154.1 Å³ per formula unit, formation energy −692 kcal/mol

### BaCuSi2O6
Space group I4/mmm (No. 139), 40 atoms in the conventional cell
Cell: a = 7.095 Å, c = 10.853 Å
Ba ×4 at 0.0000 0.5000 0.7500; neighbours 12 O at 2.90–3.18 Å
Cu ×4 at 0.5000 0.5000 0.6277; neighbours 4 O at 1.92 Å
Si ×8 at 0.7736 0.2264 0.5000; neighbours 4 O at 1.60–1.63 Å
O ×8 at 0.7346 0.0000 0.5000; neighbours 2 Si at 1.63 Å, 2 Ba at 3.18 Å
O ×16 at 0.1916 0.8084 0.8734; neighbours 1 Si at 1.60 Å, 1 Cu at 1.92 Å, 2 Ba at 2.90 Å
Volume 136.6 Å³ per formula unit, formation energy −650 kcal/mol